Relaxed crystal structures (computed, from a machine-learned potential, ±5 kJ/mol per atom)

### KLiTe
Space group P4/nmm (No. 129), 6 atoms in the conventional cell, origin choice 2
Cell: a = 4.779 Å, c = 7.608 Å
K ×2 at 0.2500 0.2500 0.6639; neighbours 4 Li at 3.50 Å, 6 Te at 3.53–4.08 Å, 8 K at 4.20–4.78 Å
Li ×2 at 0.2500 0.7500 0.0000; neighbours 4 Te at 2.83 Å, 4 K at 3.50 Å
Te ×2 at 0.2500 0.2500 0.2005; neighbours 4 Li at 2.83 Å, 6 K at 3.53–4.08 Å
Volume 86.9 Å³ per formula unit, formation energy -363 kJ/mol

### Ti2MnCu
Space group P4/mmm (No. 123), 4 atoms in the conventional cell
Cell: a = 4.230 Å, c = 3.101 Å
Ti ×2 at 0.5000 0.0000 0.5000; neighbours 4 Mn at 2.62 Å, 4 Cu at 2.62 Å, 6 Ti at 2.99–3.10 Å
Mn ×1 at 0.5000 0.5000 0.0000; neighbours 8 Ti at 2.62 Å, 4 Cu at 2.99 Å, 2 Mn at 3.10 Å
Cu ×1 at 0.0000 0.0000 0.0000; neighbours 8 Ti at 2.62 Å, 4 Mn at 2.99 Å, 2 Cu at 3.10 Å
Volume 55.5 Å³ per formula unit, formation energy -40 kJ/mol